Crystal structures (computed, ±0.05 eV/atom)

LiHo4Ge4
Space group Pnma (No. 62), 36 atoms in the conventional cell
Cell: a = 7.045 Å, b = 14.564 Å, c = 7.616 Å
Li ×4 at 0.1620 0.2500 0.4752
Ho ×8 at 0.0123 0.9025 0.8137
Ho ×8 at 0.3307 0.3718 0.8237
Ge ×8 at 0.1683 0.4644 0.5348
Ge ×4 at 0.0191 0.2500 0.9141
Ge ×4 at 0.2857 0.2500 0.1367
Volume 195.4 Å³ per formula unit, formation energy -0.919 eV/atom

K3RuF6
Space group R-3m (No. 166), 30 atoms in the conventional cell
Cell: a = 10.300 Å, c = 8.499 Å
K ×9 at 0.5000 0.0000 0.5000
Ru ×3 at 0.0000 0.0000 0.0000
F ×18 at 0.4769 0.2384 0.4580
Volume 260.3 Å³ per formula unit, formation energy -2.473 eV/atom

PtSnTe
Space group P2_13 (No. 198), 12 atoms in the conventional cell
Cell: a = 6.463 Å
Sn ×4 at 0.3734 0.6266 0.1266
Te ×4 at 0.6270 0.3730 0.8730
Pt ×4 at 0.9974 0.0026 0.5026
Volume 67.5 Å³ per formula unit, formation energy -0.566 eV/atom

Ba5Fe4S11
Space group Pmn2_1 (No. 31), 40 atoms in the conventional cell
Cell: a = 15.888 Å, b = 7.293 Å, c = 8.818 Å
Ba ×2 at 0.0000 0.0335 0.2514
Ba ×4 at 0.3031 0.0236 0.3737
Ba ×4 at 0.1719 0.5286 0.4886
Fe ×2 at 0.0000 0.0413 0.6361
Fe ×4 at 0.6167 0.4743 0.6000
Fe ×2 at 0.5000 0.6132 0.2974
S ×4 at 0.2064 0.7443 0.1722
S ×4 at 0.6190 0.0656 0.0388
S ×2 at 0.0000 0.5942 0.2327
S ×4 at 0.6717 0.7434 0.6776
S ×2 at 0.0000 0.0911 0.8916
S ×4 at 0.6185 0.4538 0.3446
S ×2 at 0.5000 0.6631 0.0468
Volume 510.9 Å³ per formula unit, formation energy -1.508 eV/atom

LiEu2Ge3
Space group Pnnm (No. 58), 24 atoms in the conventional cell
Cell: a = 10.885 Å, b = 11.607 Å, c = 4.491 Å
Li ×4 at 0.6399 0.7836 0.5000
Eu ×4 at 0.5497 0.3508 0.0000
Eu ×4 at 0.1791 0.4277 0.0000
Ge ×4 at 0.7452 0.3607 0.5000
Ge ×4 at 0.8891 0.0428 0.0000
Ge ×4 at 0.9706 0.3979 0.5000
Volume 141.9 Å³ per formula unit, formation energy -0.648 eV/atom

H8N2SO6
Space group P2_1/c (No. 14), 68 atoms in the conventional cell
Cell: a = 7.896 Å, b = 7.235 Å, c = 10.295 Å, β = 106.72 °
H ×4 at 0.5416 0.4253 0.6767
H ×4 at 0.4160 0.5419 0.7606
H ×4 at 0.6340 0.5044 0.8339
H ×4 at 0.5142 0.6998 0.5955
H ×4 at 0.8467 0.6831 0.1307
H ×4 at 0.0301 0.7293 0.0869
H ×4 at 0.9217 0.9055 0.1390
H ×4 at 0.8897 0.8215 0.9018
S ×4 at 0.2247 0.6962 0.9113
N ×4 at 0.5386 0.5315 0.7435
N ×4 at 0.9081 0.7818 0.0877
O ×4 at 0.2014 0.6226 0.0385
O ×4 at 0.0827 0.8303 0.8514
O ×4 at 0.2197 0.5450 0.8145
O ×4 at 0.3992 0.7889 0.9409
O ×4 at 0.5866 0.6973 0.6924
O ×4 at 0.8029 0.8119 0.9536
Volume 140.8 Å³ per formula unit, formation energy -0.822 eV/atom

---

Crystal structures (±1.5 kcal/mol per atom)

Na4Ni3O7
Space group P1 (No. 1), 28 atoms in the conventional cell
Cell: a = 6.859 Å, b = 6.860 Å, c = 6.900 Å, α = 69.36 °, β = 69.30 °, γ = 69.05 °
Na ×1 at 0.7129 0.8445 0.4252; neighbours 6 O at 2.24–2.44 Å
Na ×1 at 0.4250 0.7097 0.8452; neighbours 6 O at 2.27–2.42 Å
Na ×1 at 0.1548 0.5790 0.2859; neighbours 6 O at 2.26–2.45 Å
Na ×1 at 0.4994 0.5003 0.5015; neighbours 6 O at 2.17–2.21 Å
Na ×1 at 0.8443 0.4283 0.7121; neighbours 6 O at 2.25–2.38 Å
Na ×1 at 0.5748 0.2795 0.1585; neighbours 6 O at 2.25–2.40 Å
Na ×1 at 0.2802 0.1571 0.5749; neighbours 6 O at 2.24–2.44 Å
Na ×1 at 0.0064 0.0057 0.9974; neighbours 6 O at 2.24–2.36 Å
Ni ×1 at 0.0670 0.7911 0.6441; neighbours 6 O at 1.92–2.08 Å
Ni ×1 at 0.7930 0.6446 0.0686; neighbours 6 O at 1.89–1.93 Å
Ni ×1 at 0.3558 0.9285 0.2086; neighbours 6 O at 1.92–2.09 Å
Ni ×1 at 0.9272 0.2112 0.3552; neighbours 6 O at 1.88–2.08 Å
Ni ×1 at 0.6471 0.0640 0.7915; neighbours 6 O at 1.89–1.92 Å
Ni ×1 at 0.2099 0.3603 0.9299; neighbours 6 O at 1.91–2.11 Å
O ×1 at 0.0350 0.9245 0.3319; neighbours 3 Ni at 1.88–2.08 Å, 3 Na at 2.24–2.31 Å
O ×1 at 0.3481 0.8399 0.5077; neighbours 2 Ni at 1.92 Å, 4 Na at 2.19–2.37 Å
O ×1 at 0.7730 0.7692 0.7760; neighbours 3 Ni at 1.92 Å, 3 Na at 2.38–2.44 Å
O ×1 at 0.8350 0.5126 0.3499; neighbours 2 Ni at 1.91–1.92 Å, 4 Na at 2.18–2.38 Å
O ×1 at 0.1650 0.4909 0.6490; neighbours 2 Ni at 1.91 Å, 4 Na at 2.17–2.38 Å
O ×1 at 0.4958 0.6419 0.1632; neighbours 2 Ni at 1.91–1.94 Å, 4 Na at 2.20–2.36 Å
O ×1 at 0.6403 0.1603 0.4999; neighbours 2 Ni at 1.90–1.96 Å, 4 Na at 2.18–2.36 Å
O ×1 at 0.2271 0.2277 0.2223; neighbours 3 Ni at 1.93–1.96 Å, 3 Na at 2.40–2.45 Å
O ×1 at 0.0810 0.6666 0.9625; neighbours 3 Ni at 1.89–2.08 Å, 3 Na at 2.28–2.30 Å
O ×1 at 0.5190 0.3438 0.8368; neighbours 2 Ni at 1.89–1.96 Å, 4 Na at 2.21–2.37 Å
O ×1 at 0.9066 0.3581 0.0400; neighbours 3 Ni at 1.89–2.08 Å, 3 Na at 2.30–2.36 Å
O ×1 at 0.9390 0.0837 0.6737; neighbours 3 Ni at 1.91–2.08 Å, 3 Na at 2.28–2.38 Å
O ×1 at 0.3586 0.0375 0.9087; neighbours 3 Ni at 1.90–2.11 Å, 3 Na at 2.30–2.34 Å
O ×1 at 0.6787 0.9396 0.0797; neighbours 3 Ni at 1.91–2.09 Å, 3 Na at 2.29–2.38 Å
Volume 137.0 Å³ per formula unit, formation energy -443 kcal/mol

Ce3AlN
Space group Pm-3m (No. 221), 5 atoms in the conventional cell
Cell: a = 4.956 Å
Ce ×3 at 0.5000 0.0000 0.0000; neighbours 2 N at 2.48 Å, 4 Al at 3.50 Å, 8 Ce at 3.50 Å
Al ×1 at 0.5000 0.5000 0.5000; neighbours 12 Ce at 3.50 Å
N ×1 at 0.0000 0.0000 0.0000; neighbours 6 Ce at 2.48 Å
Volume 121.8 Å³ per formula unit, formation energy -96 kcal/mol
Same arrangement of atoms: PdFe3N, La3AlN, Pt3InC, Mn3SnH

Gd3Cu2Te7
Space group Ama2 (No. 40), 48 atoms in the conventional cell
Cell: a = 6.086 Å, b = 19.086 Å, c = 11.462 Å
Gd ×4 at 0.7500 0.0888 0.5027; neighbours 8 Te at 3.06–3.28 Å, 1 Cu at 3.34 Å, 6 Gd at 4.38–4.55 Å
Gd ×4 at 0.7500 0.8564 0.7621; neighbours 8 Te at 3.02–3.28 Å, 2 Cu at 3.26–3.38 Å, 2 Gd at 4.38 Å
Gd ×4 at 0.2500 0.1431 0.2332; neighbours 8 Te at 3.05–3.29 Å, 3 Cu at 3.19–3.88 Å, 2 Gd at 4.46 Å
Cu ×4 at 0.7500 0.2638 0.5015; neighbours 4 Te at 2.64–2.74 Å, 2 Cu at 3.15 Å, 3 Gd at 3.19–3.34 Å
Cu ×4 at 0.7500 0.7219 0.5696; neighbours 4 Te at 2.54–2.69 Å, 2 Cu at 3.15 Å, 3 Gd at 3.38–3.88 Å
Te ×4 at 0.7500 0.8478 0.4989; neighbours 1 Cu at 2.54 Å, 4 Gd at 3.02–3.28 Å
Te ×4 at 0.7500 0.1955 0.3000; neighbours 2 Cu at 2.65–2.69 Å, 4 Gd at 3.09–3.29 Å
Te ×4 at 0.2500 0.8042 0.7016; neighbours 1 Cu at 2.64 Å, 4 Gd at 3.06–3.28 Å
Te ×8 at 0.9992 0.6169 0.4981; neighbours 2 Cu at 2.64–2.74 Å, 2 Te at 3.03–3.05 Å, 2 Gd at 3.14 Å
Te ×4 at 0.0000 0.0000 0.3081; neighbours 2 Te at 3.04 Å, 4 Gd at 3.19–3.24 Å
Te ×4 at 0.0000 0.0000 0.6958; neighbours 2 Te at 3.04 Å, 4 Gd at 3.18–3.22 Å
Volume 332.8 Å³ per formula unit, formation energy -303 kcal/mol

HoOsGa3
Space group Pm-3m (No. 221), 15 atoms in the conventional cell
Cell: a = 6.350 Å
Ho ×3 at 0.0000 0.5000 0.5000; neighbours 10 Ga at 2.92–3.17 Å, 4 Os at 3.17 Å, 8 Ho at 4.49 Å
Ga ×8 at 0.7879 0.7879 0.7879; neighbours 3 Os at 2.64 Å, 3 Ga at 2.69 Å, 3 Ho at 2.92 Å
Ga ×1 at 0.5000 0.5000 0.5000; neighbours 6 Ho at 3.17 Å
Os ×3 at 0.5000 0.0000 0.0000; neighbours 8 Ga at 2.64 Å, 4 Ho at 3.17 Å
Volume 85.3 Å³ per formula unit, formation energy -66 kcal/mol
Same arrangement of atoms: ErRuGa3, TmOsGa3, TbOsGa3, YRuGa3

MgSc2Ir
Space group P4/mmm (No. 123), 4 atoms in the conventional cell
Cell: a = 4.672 Å, c = 3.375 Å
Mg ×1 at 0.0000 0.0000 0.5000; neighbours 8 Sc at 2.88 Å, 4 Ir at 3.30 Å, 2 Mg at 3.37 Å
Sc ×2 at 0.5000 0.0000 0.0000; neighbours 4 Ir at 2.88 Å, 4 Mg at 2.88 Å, 6 Sc at 3.30–3.37 Å
Ir ×1 at 0.5000 0.5000 0.5000; neighbours 8 Sc at 2.88 Å, 4 Mg at 3.30 Å, 2 Ir at 3.37 Å
Volume 73.7 Å³ per formula unit, formation energy -43 kcal/mol
Same arrangement of atoms: HfTiRu2, Sc2RhAg, Hf2VRh, Ta2VIr

UReC2
Space group Pnma (No. 62), 16 atoms in the conventional cell
Cell: a = 5.591 Å, b = 3.187 Å, c = 10.920 Å
U ×4 at 0.5834 0.7500 0.3578; neighbours 7 C at 2.39–2.47 Å, 10 U at 3.19–4.85 Å, 7 Re at 3.21–3.27 Å
Re ×4 at 0.9211 0.7500 0.6028; neighbours 5 C at 2.12–2.17 Å, 4 Re at 2.89–3.19 Å, 7 U at 3.21–3.27 Å
C ×4 at 0.6629 0.7500 0.7453; neighbours 2 Re at 2.12–2.14 Å, 4 U at 2.39–2.46 Å
C ×4 at 0.2452 0.7500 0.4938; neighbours 3 Re at 2.12–2.17 Å, 3 U at 2.40–2.47 Å
Volume 48.6 Å³ per formula unit, formation energy -27 kcal/mol

Li3Cu4F9
Space group P1 (No. 1), 16 atoms in the conventional cell
Cell: a = 4.970 Å, b = 5.301 Å, c = 8.161 Å, α = 76.90 °, β = 85.09 °, γ = 63.81 °
Li ×1 at 0.9779 0.9690 0.9968; neighbours 4 F at 1.82–1.97 Å
Li ×1 at 0.2673 0.6223 0.5756; neighbours 4 F at 1.81–1.94 Å
Li ×1 at 0.5852 0.8714 0.6888; neighbours 5 F at 1.90–2.05 Å
Cu ×1 at 0.2750 0.3950 0.9388; neighbours 5 F at 1.86–2.17 Å
Cu ×1 at 0.7160 0.3874 0.2486; neighbours 3 F at 1.91–2.34 Å
Cu ×1 at 0.4681 0.9799 0.2976; neighbours 2 F at 1.82–1.84 Å
Cu ×1 at 0.9112 0.2681 0.6391; neighbours 6 F at 1.87–2.27 Å
F ×1 at 0.5032 0.5372 0.7754; neighbours 2 Cu at 1.92–2.27 Å, 2 Li at 1.94–1.96 Å
F ×1 at 0.2502 0.1836 0.7817; neighbours 2 Cu at 1.93–1.96 Å, 1 Li at 2.00 Å
F ×1 at 0.8878 0.9375 0.7733; neighbours 1 Cu at 1.89 Å, 2 Li at 1.90–1.97 Å
F ×1 at 0.2723 0.6164 0.0873; neighbours 1 Li at 1.82 Å, 2 Cu at 1.86–2.34 Å
F ×1 at 0.9094 0.6251 0.5442; neighbours 2 Li at 1.81–2.05 Å, 1 Cu at 1.87 Å
F ×1 at 0.5970 0.3492 0.4785; neighbours 1 Li at 1.90 Å, 2 Cu at 1.91–1.96 Å
F ×1 at 0.9663 0.3014 0.0581; neighbours 2 Cu at 1.91–1.94 Å, 1 Li at 1.91 Å
F ×1 at 0.6160 0.0045 0.0859; neighbours 2 Cu at 1.82–2.17 Å, 1 Li at 1.83 Å
F ×1 at 0.2885 0.9696 0.5040; neighbours 2 Cu at 1.84–2.25 Å, 2 Li at 1.85–2.02 Å
Volume 187.9 Å³ per formula unit, formation energy -796 kcal/mol

Sr10Mg5Mo4WO30
Space group P-1 (No. 2), 50 atoms in the conventional cell
Cell: a = 5.532 Å, b = 5.567 Å, c = 22.889 Å, α = 89.48 °, β = 83.09 °, γ = 60.25 °
Sr ×2 at 0.2993 0.8504 0.0505; neighbours 12 O at 2.59–3.02 Å
Sr ×2 at 0.1005 0.4500 0.8492; neighbours 12 O at 2.59–2.99 Å
Sr ×2 at 0.9000 0.0502 0.6498; neighbours 12 O at 2.59–2.99 Å
Sr ×2 at 0.6998 0.6502 0.4500; neighbours 12 O at 2.59–2.99 Å
Sr ×2 at 0.4998 0.2504 0.2501; neighbours 12 O at 2.59–2.99 Å
Mg ×2 at 0.5995 0.2002 0.0998; neighbours 6 O at 2.04–2.06 Å
Mg ×2 at 0.2002 0.3998 0.6998; neighbours 6 O at 2.04 Å
Mg ×1 at 0.0000 0.0000 0.5000; neighbours 6 O at 2.05 Å
Mo ×2 at 0.1999 0.9002 0.2002; neighbours 6 O at 1.90 Å
Mo ×2 at 0.6001 0.7000 0.5999; neighbours 6 O at 1.90 Å
W ×1 at 0.0000 0.5000 0.0000; neighbours 6 O at 1.91 Å
O ×2 at 0.4356 0.0210 0.1586; neighbours 1 Mo at 1.90 Å, 1 Mg at 2.05 Å, 4 Sr at 2.59–2.99 Å
O ×2 at 0.2373 0.6213 0.9586; neighbours 1 W at 1.91 Å, 1 Mg at 2.04 Å, 4 Sr at 2.59–3.00 Å
O ×2 at 0.0361 0.2205 0.7581; neighbours 1 Mo at 1.90 Å, 1 Mg at 2.05 Å, 4 Sr at 2.59–2.99 Å
O ×2 at 0.8363 0.8204 0.5583; neighbours 1 Mo at 1.90 Å, 1 Mg at 2.05 Å, 4 Sr at 2.59–2.99 Å
O ×2 at 0.6361 0.4206 0.3584; neighbours 1 Mo at 1.90 Å, 1 Mg at 2.04 Å, 4 Sr at 2.59–2.99 Å
O ×2 at 0.8055 0.8406 0.0475; neighbours 1 W at 1.91 Å, 1 Mg at 2.05 Å, 4 Sr at 2.75–2.80 Å
O ×2 at 0.6075 0.4395 0.8473; neighbours 1 Mo at 1.91 Å, 1 Mg at 2.06 Å, 4 Sr at 2.74–2.78 Å
O ×2 at 0.4081 0.0396 0.6474; neighbours 1 Mo at 1.91 Å, 1 Mg at 2.05 Å, 4 Sr at 2.74–2.79 Å
O ×2 at 0.2081 0.6396 0.4476; neighbours 1 Mo at 1.91 Å, 1 Mg at 2.05 Å, 4 Sr at 2.75–2.79 Å
O ×2 at 0.0075 0.2401 0.2476; neighbours 1 Mo at 1.91 Å, 1 Mg at 2.05 Å, 4 Sr at 2.73–2.79 Å
O ×2 at 0.9392 0.0634 0.1449; neighbours 1 Mo at 1.90 Å, 1 Mg at 2.05 Å, 4 Sr at 2.59–2.99 Å
O ×2 at 0.7414 0.6628 0.9440; neighbours 1 W at 1.91 Å, 1 Mg at 2.04 Å, 4 Sr at 2.59–3.02 Å
O ×2 at 0.5398 0.2634 0.7445; neighbours 1 Mo at 1.90 Å, 1 Mg at 2.05 Å, 4 Sr at 2.59–2.98 Å
O ×2 at 0.3397 0.8640 0.5446; neighbours 1 Mo at 1.90 Å, 1 Mg at 2.05 Å, 4 Sr at 2.59–2.99 Å
O ×2 at 0.1396 0.4639 0.3448; neighbours 1 Mo at 1.90 Å, 1 Mg at 2.04 Å, 4 Sr at 2.60–2.99 Å
Volume 606.5 Å³ per formula unit, formation energy -3391 kcal/mol